# Crystal structures (computed, ±1.5 kcal/mol per atom)

### PbSnO3
Space group R-3 (No. 148), 30 atoms in the conventional cell
Cell: a = 5.394 Å, c = 19.698 Å
Sn ×6 at 0.6667 0.3333 0.4994; neighbours 6 O at 2.05 Å
Pb ×6 at 0.0000 0.0000 0.3868; neighbours 3 O at 2.25 Å
O ×18 at 0.0011 0.6390 0.4433; neighbours 2 Sn at 2.05 Å, 1 Pb at 2.25 Å
Volume 82.7 Å³ per formula unit, formation energy -188 kcal/mol
Same arrangement of atoms: PbZrO3

---

### UCo2P2
Space group P4/nmm (No. 129), 10 atoms in the conventional cell, origin choice 2
Cell: a = 4.299 Å, c = 8.180 Å
U ×2 at 0.2500 0.2500 0.7552; neighbours 9 Co at 2.94–3.17 Å, 9 P at 2.96–3.27 Å, 4 U at 4.30 Å
Co ×2 at 0.2500 0.2500 0.1360; neighbours 1 P at 2.11 Å, 4 Co at 2.42 Å, 5 U at 3.12–3.17 Å
Co ×2 at 0.7500 0.2500 0.0000; neighbours 8 Co at 2.42–3.04 Å, 4 U at 2.94 Å
P ×2 at 0.7500 0.2500 0.5000; neighbours 4 P at 2.32 Å, 4 U at 3.00 Å
P ×2 at 0.7500 0.7500 0.6065; neighbours 1 Co at 2.11 Å, 4 P at 2.32 Å, 5 U at 2.96–3.27 Å
Volume 75.6 Å³ per formula unit, formation energy -8 kcal/mol

---

### LiFeP
Space group I4mm (No. 107), 6 atoms in the conventional cell
Cell: a = 2.874 Å, c = 8.022 Å
Li ×2 at 0.5000 0.5000 0.0315; neighbours 5 Fe at 2.48–2.55 Å, 5 P at 2.49–2.57 Å, 4 Li at 2.87 Å
Fe ×2 at 0.0000 0.0000 0.2226; neighbours 5 P at 2.28–2.98 Å, 5 Li at 2.48–2.55 Å, 4 Fe at 2.87 Å
P ×2 at 0.5000 0.5000 0.3516; neighbours 5 Fe at 2.28–2.98 Å, 5 Li at 2.49–2.57 Å
Volume 33.1 Å³ per formula unit, formation energy -19 kcal/mol